## Crystal structures (calculated, machine-learned potential, ±5 kJ/mol per atom)

MgSm2Se4
Space group P-1 (No. 2), 28 atoms in the conventional cell
Cell: a = 7.589 Å, b = 9.340 Å, c = 12.308 Å, α = 100.57 °, β = 97.43 °, γ = 91.98 °
Sm ×2 at 0.8656 0.2967 0.6521; neighbours 5 Se at 2.73–2.99 Å
Sm ×2 at 0.7499 0.1253 0.9923; neighbours 6 Se at 2.87–3.02 Å
Sm ×2 at 0.6222 0.4362 0.3307; neighbours 5 Se at 2.71–3.21 Å
Sm ×2 at 0.6403 0.9753 0.3588; neighbours 5 Se at 2.71–3.01 Å
Mg ×2 at 0.8671 0.7945 0.6937; neighbours 4 Se at 2.49–2.61 Å
Mg ×2 at 0.7589 0.5891 0.9883; neighbours 5 Se at 2.68–2.85 Å
Se ×2 at 0.9014 0.3541 0.8827; neighbours 2 Mg at 2.68–2.83 Å, 2 Sm at 2.77–3.00 Å
Se ×2 at 0.8781 0.8309 0.8999; neighbours 2 Mg at 2.49–2.85 Å, 2 Sm at 2.94–3.02 Å
Se ×2 at 0.8529 0.2347 0.4040; neighbours 1 Mg at 2.57 Å, 3 Sm at 2.79–2.99 Å
Se ×2 at 0.7747 0.7080 0.3479; neighbours 3 Sm at 2.71–2.73 Å
Se ×2 at 0.7184 0.0041 0.6080; neighbours 1 Mg at 2.61 Å, 3 Sm at 2.81–3.01 Å
Se ×2 at 0.7092 0.5473 0.5958; neighbours 1 Mg at 2.58 Å, 3 Sm at 2.78–3.21 Å
Se ×2 at 0.5956 0.9603 0.1350; neighbours 3 Sm at 2.71–2.88 Å
Se ×2 at 0.5909 0.3946 0.0990; neighbours 2 Mg at 2.75–2.83 Å, 2 Sm at 2.78–2.99 Å
Volume 212.2 Å³ per formula unit, formation energy -1170 kJ/mol

TiCu2Ga
Space group Fm-3m (No. 225), 16 atoms in the conventional cell
Cell: a = 5.980 Å
Ti ×4 at 0.0000 0.0000 0.0000; neighbours 8 Cu at 2.59 Å, 6 Ga at 2.99 Å
Ga ×4 at 0.0000 0.5000 0.0000; neighbours 8 Cu at 2.59 Å, 6 Ti at 2.99 Å
Cu ×8 at 0.7500 0.2500 0.7500; neighbours 4 Ga at 2.59 Å, 4 Ti at 2.59 Å, 6 Cu at 2.99 Å
Volume 53.5 Å³ per formula unit, formation energy -108 kJ/mol

Mg2Bi3O8
Space group C2 (No. 5), 26 atoms in the conventional cell
Cell: a = 10.456 Å, b = 6.894 Å, c = 5.686 Å, β = 113.69 °
Mg ×4 at 0.6732 0.0026 0.1450; neighbours 4 O at 1.97–2.08 Å
Bi ×2 at 0.5000 0.5038 0.0000; neighbours 6 O at 2.29–2.38 Å
Bi ×2 at 0.5000 0.7791 0.5000; neighbours 6 O at 2.15–2.51 Å
Bi ×2 at 0.5000 0.2394 0.5000; neighbours 6 O at 2.05–2.15 Å
O ×4 at 0.3804 0.0124 0.2487; neighbours 1 Mg at 2.08 Å, 2 Bi at 2.15–2.18 Å
O ×4 at 0.8788 0.9771 0.2727; neighbours 1 Mg at 1.98 Å, 3 Bi at 2.15–2.51 Å
O ×4 at 0.6108 0.2382 0.2736; neighbours 1 Mg at 2.00 Å, 2 Bi at 2.05–2.38 Å
O ×4 at 0.6111 0.7617 0.2546; neighbours 1 Mg at 1.97 Å, 2 Bi at 2.15–2.29 Å
Volume 187.7 Å³ per formula unit, formation energy -1789 kJ/mol

SrFe5P5O22
Space group P-1 (No. 2), 66 atoms in the conventional cell
Cell: a = 6.420 Å, b = 7.861 Å, c = 15.848 Å, α = 83.01 °, β = 88.66 °, γ = 78.73 °
Sr ×2 at 0.9752 0.5884 0.8613; neighbours 10 O at 2.43–3.30 Å
Fe ×2 at 0.6010 0.4119 0.3760; neighbours 6 O at 2.00–2.42 Å
Fe ×2 at 0.9616 0.2072 0.5113; neighbours 6 O at 1.90–2.16 Å
Fe ×2 at 0.6185 0.8571 0.7029; neighbours 6 O at 1.89–2.13 Å
Fe ×2 at 0.7262 0.7332 0.2497; neighbours 6 O at 1.93–2.11 Å
Fe ×2 at 0.6860 0.2491 0.9984; neighbours 5 O at 1.87–2.06 Å
P ×2 at 0.9059 0.0644 0.3229; neighbours 4 O at 1.51–1.56 Å
P ×2 at 0.9156 0.5145 0.6383; neighbours 4 O at 1.50–1.55 Å
P ×2 at 0.4638 0.2036 0.5619; neighbours 4 O at 1.51–1.57 Å
P ×2 at 0.2055 0.1887 0.9615; neighbours 4 O at 1.51–1.54 Å
P ×2 at 0.5053 0.5479 0.8435; neighbours 4 O at 1.52–1.54 Å
O ×2 at 0.9799 0.0267 0.4177; neighbours 1 P at 1.56 Å, 2 Fe at 2.01–2.16 Å
O ×2 at 0.0732 0.6157 0.5892; neighbours 1 P at 1.55 Å, 2 Fe at 1.97–2.14 Å
O ×2 at 0.8800 0.3642 0.5940; neighbours 1 P at 1.50 Å, 1 Fe at 1.90 Å
O ×2 at 0.3753 0.7374 0.5038; neighbours 1 P at 1.54 Å, 2 Fe at 2.10–2.13 Å
O ×2 at 0.6897 0.1928 0.3163; neighbours 1 P at 1.55 Å, 2 Fe at 2.04–2.13 Å
O ×2 at 0.6993 0.6373 0.6465; neighbours 1 P at 1.54 Å, 2 Fe at 2.01–2.09 Å
O ×2 at 0.5826 0.6708 0.3674; neighbours 1 P at 1.57 Å, 2 Fe at 2.00–2.11 Å
O ×2 at 0.0740 0.1486 0.2719; neighbours 1 P at 1.54 Å, 1 Fe at 2.01 Å, 1 Sr at 2.75 Å
O ×2 at 0.4369 0.9747 0.3935; neighbours 1 P at 1.52 Å, 1 Fe at 1.89 Å
O ×2 at 0.6154 0.6970 0.8083; neighbours 1 P at 1.53 Å, 1 Fe at 1.97 Å, 1 Sr at 2.43 Å
O ×2 at 0.4721 0.9369 0.2240; neighbours 1 O at 1.31 Å, 2 Fe at 2.06–2.09 Å
O ×2 at 0.0124 0.4514 0.7264; neighbours 1 P at 1.53 Å, 1 Fe at 2.00 Å, 1 Sr at 2.50 Å
O ×2 at 0.8159 0.7386 0.1327; neighbours 1 P at 1.53 Å, 1 Fe at 1.93 Å, 1 Sr at 2.65 Å
O ×2 at 0.4130 0.4712 0.7723; neighbours 1 P at 1.52 Å, 2 Fe at 2.05–2.42 Å, 1 Sr at 3.14 Å
O ×2 at 0.8747 0.8990 0.2897; neighbours 1 P at 1.51 Å, 1 Fe at 1.93 Å
O ×2 at 0.2582 0.2077 0.5171; neighbours 1 P at 1.51 Å, 1 Fe at 1.91 Å
O ×2 at 0.3853 0.2518 0.0024; neighbours 1 P at 1.53 Å, 1 Fe at 1.93 Å, 1 Sr at 3.30 Å
O ×2 at 0.7679 0.0083 0.0278; neighbours 1 P at 1.51 Å, 1 Fe at 1.87 Å
O ×2 at 0.9987 0.2747 0.0037; neighbours 1 P at 1.54 Å, 1 Fe at 2.06 Å, 2 Sr at 2.53–3.12 Å
O ×2 at 0.6302 0.0490 0.8481; neighbours 1 O at 1.31 Å
O ×2 at 0.6749 0.4127 0.8952; neighbours 1 P at 1.54 Å, 1 Fe at 1.95 Å, 1 Sr at 2.59 Å
O ×2 at 0.6736 0.3786 0.0968; neighbours 1 P at 1.54 Å, 1 Fe at 1.95 Å, 1 Sr at 2.44 Å
Volume 389.3 Å³ per formula unit, formation energy -7099 kJ/mol

KOsNO3
Space group P1 (No. 1), 12 atoms in the conventional cell
Cell: a = 5.623 Å, b = 5.625 Å, c = 7.513 Å, α = 111.62 °, β = 111.78 °, γ = 90.06 °
K ×1 at 0.1274 0.8768 0.7538; neighbours 6 O at 2.73–2.83 Å, 2 N at 2.87–2.91 Å
K ×1 at 0.8801 0.1157 0.2537; neighbours 6 O at 2.72–2.85 Å, 2 N at 2.86–2.96 Å
Os ×1 at 0.6294 0.3771 0.7475; neighbours 1 N at 1.68 Å, 3 O at 1.75 Å
Os ×1 at 0.3656 0.6251 0.2470; neighbours 1 N at 1.68 Å, 3 O at 1.75 Å
N ×1 at 0.5994 0.2345 0.9012; neighbours 1 Os at 1.68 Å, 2 K at 2.86–2.91 Å
N ×1 at 0.6580 0.5908 0.4011; neighbours 1 Os at 1.68 Å, 2 K at 2.87–2.96 Å
O ×1 at 0.8266 0.6787 0.9068; neighbours 1 Os at 1.75 Å, 2 K at 2.76–2.79 Å
O ×1 at 0.2184 0.8154 0.4058; neighbours 1 Os at 1.75 Å, 2 K at 2.75 Å
O ×1 at 0.4175 0.7792 0.0979; neighbours 1 Os at 1.75 Å, 2 K at 2.75–2.80 Å
O ×1 at 0.1826 0.3162 0.0931; neighbours 1 Os at 1.75 Å, 2 K at 2.73–2.85 Å
O ×1 at 0.3192 0.4133 0.5996; neighbours 1 Os at 1.75 Å, 2 K at 2.77–2.83 Å
O ×1 at 0.7757 0.1771 0.5924; neighbours 1 Os at 1.75 Å, 2 K at 2.72–2.82 Å
Volume 101.3 Å³ per formula unit, formation energy -506 kJ/mol

LiPd
Space group P-6m2 (No. 187), 2 atoms in the conventional cell
Cell: a = 2.758 Å, c = 4.089 Å
Li ×1 at 0.3333 0.6667 0.5000; neighbours 6 Pd at 2.59 Å, 6 Li at 2.76 Å
Pd ×1 at 0.6667 0.3333 0.0000; neighbours 6 Li at 2.59 Å, 6 Pd at 2.76 Å
Volume 26.9 Å³ per formula unit, formation energy -73 kJ/mol

Hf5CuPb3
Space group P6_3/mcm (No. 193), 18 atoms in the conventional cell
Cell: a = 8.589 Å, c = 5.824 Å
Hf ×4 at 0.3333 0.6667 0.5000; neighbours 8 Hf at 2.91–3.54 Å, 6 Pb at 3.04 Å
Hf ×6 at 0.2605 0.2605 0.7500; neighbours 2 Cu at 2.67 Å, 5 Pb at 2.93–3.11 Å, 10 Hf at 3.54–3.88 Å
Cu ×2 at 0.0000 0.0000 0.5000; neighbours 6 Hf at 2.67 Å, 2 Cu at 2.91 Å
Pb ×6 at 0.6134 0.0000 0.2500; neighbours 9 Hf at 2.93–3.11 Å, 2 Pb at 3.50 Å
Volume 186.0 Å³ per formula unit, formation energy -238 kJ/mol

LiP4Br12O4
Space group P1 (No. 1), 21 atoms in the conventional cell
Cell: a = 6.257 Å, b = 9.420 Å, c = 9.874 Å, α = 83.58 °, β = 89.54 °, γ = 88.92 °
Li ×1 at 0.7666 0.0331 0.9316; neighbours 1 O at 1.86 Å, 3 Br at 2.49–2.91 Å
P ×1 at 0.6606 0.3245 0.7854; neighbours 1 O at 1.47 Å, 3 Br at 2.14 Å
P ×1 at 0.3794 0.7025 0.2384; neighbours 1 O at 1.46 Å, 3 Br at 2.16 Å
P ×1 at 0.0916 0.1864 0.2675; neighbours 1 O at 1.46 Å, 3 Br at 2.15–2.19 Å
P ×1 at 0.9110 0.8106 0.7241; neighbours 1 O at 1.47 Å, 3 Br at 2.31–2.59 Å
Br ×1 at 0.1819 0.6663 0.4185; neighbours 1 P at 2.16 Å
Br ×1 at 0.1219 0.0102 0.8203; neighbours 1 Li at 2.49 Å, 1 P at 2.59 Å
Br ×1 at 0.6812 0.8243 0.5411; neighbours 1 P at 2.31 Å
Br ×1 at 0.3229 0.2031 0.1037; neighbours 1 P at 2.16 Å
Br ×1 at 0.8309 0.3400 0.5949; neighbours 1 P at 2.15 Å
Br ×1 at 0.1752 0.6553 0.0737; neighbours 1 P at 2.17 Å
Br ×1 at 0.6187 0.5332 0.2586; neighbours 1 P at 2.16 Å
Br ×1 at 0.2588 0.0875 0.4441; neighbours 1 P at 2.15 Å
Br ×1 at 0.8696 0.0233 0.2190; neighbours 1 P at 2.19 Å, 1 Li at 2.91 Å
Br ×1 at 0.8621 0.4080 0.9324; neighbours 1 P at 2.15 Å
Br ×1 at 0.6596 0.7849 0.8991; neighbours 1 P at 2.32 Å, 1 Li at 2.50 Å
Br ×1 at 0.3933 0.4690 0.7545; neighbours 1 P at 2.14 Å
O ×1 at 0.4684 0.8457 0.2155; neighbours 1 P at 1.46 Å
O ×1 at 0.9839 0.3215 0.2878; neighbours 1 P at 1.46 Å
O ×1 at 0.6016 0.1773 0.8370; neighbours 1 P at 1.47 Å, 1 Li at 1.86 Å
O ×1 at 0.0461 0.6806 0.7275; neighbours 1 P at 1.47 Å
Volume 578.3 Å³ per formula unit, formation energy -1821 kJ/mol